# Relaxed crystal structure (computed, ±5 kJ/mol per atom)

### Ta2ReIr
Space group Cm (No. 8), 8 atoms in the conventional cell
Cell: a = 5.678 Å, b = 8.386 Å, c = 2.794 Å, β = 105.56 °
Ta ×4 at 0.1293 0.2233 0.2379; neighbours 4 Re at 2.71–3.21 Å, 4 Ir at 2.73–3.34 Å, 7 Ta at 2.79–3.74 Å
Re ×2 at 0.3381 0.5000 0.6708; neighbours 3 Ir at 2.65–3.11 Å, 8 Ta at 2.71–3.21 Å, 2 Re at 2.79 Å
Ir ×2 at 0.9033 0.5000 0.8535; neighbours 3 Re at 2.65–3.11 Å, 8 Ta at 2.73–3.34 Å, 2 Ir at 2.79 Å
Volume 64.1 Å³ per formula unit, formation energy -109 kJ/mol


# Relaxed crystal structure (±0.03 eV per atom)

K3ScP2O8
Space group P-3 (No. 147), 42 atoms in the conventional cell
Cell: a = 9.404 Å, c = 7.530 Å
K ×6 at 0.3347 0.3328 0.2454; neighbours 11 O at 2.60–3.43 Å
K ×2 at 0.3333 0.6667 0.5068; neighbours 9 O at 2.73–3.37 Å
K ×1 at 0.0000 0.0000 0.5000; neighbours 12 O at 3.06–3.24 Å
Sc ×2 at 0.3333 0.6667 0.0332; neighbours 6 O at 2.07–2.12 Å
Sc ×1 at 0.0000 0.0000 0.0000; neighbours 6 O at 2.08 Å
P ×6 at 0.3279 0.3400 0.7729; neighbours 4 O at 1.51–1.55 Å
O ×6 at 0.4882 0.3345 0.7962; neighbours 1 P at 1.54 Å, 1 Sc at 2.12 Å, 3 K at 2.73–2.84 Å
O ×6 at 0.3378 0.4816 0.8878; neighbours 1 P at 1.55 Å, 1 Sc at 2.07 Å, 4 K at 2.86–3.37 Å
O ×6 at 0.1831 0.1756 0.8389; neighbours 1 P at 1.54 Å, 1 Sc at 2.08 Å, 4 K at 2.74–3.39 Å
O ×6 at 0.3674 0.0681 0.4179; neighbours 1 P at 1.51 Å, 5 K at 2.60–3.43 Å
Volume 192.2 Å³ per formula unit, formation energy -40.67 eV per formula unit